Relaxed crystal structures (calculated, from a machine-learned potential, ±0.05 eV per atom)

### PrLuS3
Space group Cmcm (No. 63), 20 atoms in the conventional cell
Cell: a = 3.851 Å, b = 12.475 Å, c = 9.404 Å
Pr ×4 at 0.5000 0.2529 0.2500; neighbours 8 S at 2.78–3.21 Å
Lu ×4 at 0.0000 0.5000 0.5000; neighbours 6 S at 2.59–2.69 Å
S ×8 at 0.5000 0.3574 0.5625; neighbours 2 Lu at 2.69 Å, 3 Pr at 2.95–3.21 Å
S ×4 at 0.0000 0.4133 0.2500; neighbours 2 Lu at 2.59 Å, 2 Pr at 2.78 Å
Volume 113.0 Å³ per formula unit, formation energy -12.03 eV per formula unit

---

### PrLuSe3
Space group Cmcm (No. 63), 20 atoms in the conventional cell
Cell: a = 3.996 Å, b = 12.984 Å, c = 9.837 Å
Pr ×4 at 0.5000 0.2484 0.2500; neighbours 8 Se at 2.90–3.35 Å
Lu ×4 at 0.5000 0.5000 0.5000; neighbours 6 Se at 2.70–2.80 Å
Se ×4 at 0.5000 0.4136 0.7500; neighbours 2 Lu at 2.70 Å, 2 Pr at 2.90 Å
Se ×8 at 0.0000 0.3560 0.0617; neighbours 2 Lu at 2.80 Å, 3 Pr at 3.06–3.35 Å
Volume 127.6 Å³ per formula unit, formation energy -10.90 eV per formula unit

---

### Lu5Pt4
Space group Pnma (No. 62), 36 atoms in the conventional cell
Cell: a = 7.290 Å, b = 14.264 Å, c = 7.340 Å
Lu ×8 at 0.1519 0.6233 0.1668; neighbours 6 Pt at 2.76–2.93 Å, 10 Lu at 3.30–4.00 Å
Lu ×8 at 0.9961 0.5915 0.6793; neighbours 7 Pt at 2.90–3.26 Å, 11 Lu at 3.44–4.52 Å
Lu ×4 at 0.3155 0.7500 0.5073; neighbours 6 Pt at 2.74–3.09 Å, 8 Lu at 3.30–3.48 Å
Pt ×8 at 0.1853 0.4598 0.9656; neighbours 8 Lu at 2.76–3.14 Å, 1 Pt at 2.98 Å
Pt ×4 at 0.9484 0.7500 0.3918; neighbours 1 Pt at 2.73 Å, 8 Lu at 2.81–3.11 Å
Pt ×4 at 0.1761 0.7500 0.8536; neighbours 1 Pt at 2.73 Å, 8 Lu at 2.74–3.26 Å
Volume 190.8 Å³ per formula unit, formation energy -10.46 eV per formula unit

---

### Lu2Pt
Space group Pnma (No. 62), 12 atoms in the conventional cell
Cell: a = 6.931 Å, b = 4.623 Å, c = 8.559 Å
Lu ×4 at 0.8547 0.2500 0.9234; neighbours 4 Pt at 2.80–2.87 Å, 12 Lu at 3.32–4.62 Å
Lu ×4 at 0.9859 0.2500 0.3299; neighbours 5 Pt at 2.80–3.47 Å, 12 Lu at 3.32–4.62 Å
Pt ×4 at 0.2570 0.2500 0.9000; neighbours 9 Lu at 2.80–3.47 Å
Volume 68.6 Å³ per formula unit, formation energy -2.89 eV per formula unit

---

Relaxed crystal structures (±5 kJ/mol per atom)

LuPt3
Space group Pm-3m (No. 221), 4 atoms in the conventional cell
Cell: a = 4.017 Å
Lu ×1 at 0.5000 0.5000 0.5000; neighbours 12 Pt at 2.84 Å, 6 Lu at 4.02 Å
Pt ×3 at 0.5000 0.0000 0.0000; neighbours 4 Lu at 2.84 Å, 8 Pt at 2.84 Å
Volume 64.8 Å³ per formula unit, formation energy -407 kJ/mol

---

Lu5Pt3
Space group P6_3/mcm (No. 193), 16 atoms in the conventional cell
Cell: a = 8.238 Å, c = 5.946 Å
Lu ×4 at 0.3333 0.6667 0.0000; neighbours 6 Pt at 2.93 Å, 8 Lu at 2.97–3.49 Å
Lu ×6 at 0.7530 0.0000 0.7500; neighbours 5 Pt at 2.86–3.22 Å, 10 Lu at 3.49–3.60 Å
Pt ×6 at 0.3969 0.0000 0.7500; neighbours 9 Lu at 2.86–3.22 Å
Volume 174.7 Å³ per formula unit, formation energy -787 kJ/mol